Relaxed crystal structures (calculated, ±5 kJ/mol per atom)

V2O5
Space group Cc (No. 9), 28 atoms in the conventional cell
Cell: a = 11.902 Å, b = 4.680 Å, c = 5.302 Å, β = 104.47 °
V ×4 at 0.3633 0.7343 0.7552; neighbours 6 O at 1.65–2.12 Å
V ×4 at 0.1490 0.7627 0.2414; neighbours 6 O at 1.62–2.15 Å
O ×4 at 0.3896 0.0631 0.5179; neighbours 2 V at 1.65–2.06 Å
O ×4 at 0.1072 0.5713 0.9801; neighbours 2 V at 1.62–2.15 Å
O ×4 at 0.1998 0.0715 0.1290; neighbours 3 V at 1.73–2.14 Å
O ×4 at 0.2939 0.4224 0.8732; neighbours 3 V at 1.86–2.12 Å
O ×4 at 0.4972 0.6124 0.7532; neighbours 2 V at 1.70–1.91 Å
Volume 71.5 Å³ per formula unit, formation energy -1548 kJ/mol

InH4AsO6
Space group Pbca (No. 61), 96 atoms in the conventional cell
Cell: a = 7.602 Å, b = 11.354 Å, c = 12.053 Å
In ×8 at 0.1942 0.4064 0.6653; neighbours 6 O at 2.10–2.27 Å
As ×8 at 0.3224 0.3475 0.9925; neighbours 3 O at 1.71–1.88 Å
H ×8 at 0.2783 0.1759 0.7065; neighbours 1 O at 1.04 Å
H ×8 at 0.0216 0.6938 0.0800; neighbours 1 O at 0.97 Å
H ×8 at 0.1222 0.1573 0.8824; neighbours 1 O at 0.99 Å
H ×8 at 0.9607 0.5263 0.7650; neighbours 1 O at 0.97 Å
O ×8 at 0.2448 0.2395 0.7643; neighbours 1 H at 1.04 Å, 1 O at 1.44 Å, 1 In at 2.27 Å
O ×8 at 0.0878 0.1846 0.8077; neighbours 1 H at 0.99 Å, 1 O at 1.44 Å
O ×8 at 0.4623 0.4409 0.7359; neighbours 1 H at 0.97 Å, 2 In at 2.16–2.24 Å
O ×8 at 0.0441 0.3698 0.5230; neighbours 1 As at 1.71 Å, 1 In at 2.10 Å
O ×8 at 0.3602 0.3049 0.5498; neighbours 1 H at 0.97 Å, 1 As at 1.88 Å, 1 In at 2.20 Å
O ×8 at 0.2128 0.5852 0.6220; neighbours 1 As at 1.76 Å, 1 In at 2.10 Å
Volume 130.0 Å³ per formula unit, formation energy -1265 kJ/mol

Mg3H13C9NO13
Space group P2_1/c (No. 14), 156 atoms in the conventional cell
Cell: a = 11.332 Å, b = 9.830 Å, c = 18.093 Å, β = 127.34 °
Mg ×4 at 0.9273 0.3912 0.6886; neighbours 6 O at 2.02–2.09 Å
Mg ×4 at 0.8797 0.0812 0.6351; neighbours 6 O at 2.05–2.09 Å
Mg ×2 at 0.0000 0.5000 0.0000; neighbours 6 O at 2.04–2.12 Å
Mg ×2 at 0.5000 0.5000 0.0000; neighbours 6 O at 2.04–2.10 Å
H ×4 at 0.6961 0.4623 0.7248; neighbours 1 C at 1.10 Å
H ×4 at 0.2633 0.3317 0.0761; neighbours 1 C at 1.09 Å
H ×4 at 0.6254 0.2467 0.3974; neighbours 1 C at 1.09 Å
H ×4 at 0.4812 0.8858 0.1102; neighbours 1 C at 1.09 Å
H ×4 at 0.2392 0.5586 0.7107; neighbours 1 C at 1.08 Å
H ×4 at 0.5922 0.1494 0.7134; neighbours 1 C at 1.09 Å
H ×4 at 0.0235 0.6026 0.4617; neighbours 1 C at 1.09 Å
H ×4 at 0.2559 0.7737 0.1811; neighbours 1 C at 1.09 Å
H ×4 at 0.9739 0.7418 0.1210; neighbours 1 C at 1.09 Å
H ×4 at 0.5016 0.2106 0.0170; neighbours 1 C at 1.09 Å
H ×4 at 0.2367 0.2189 0.2673; neighbours 1 C at 1.09 Å
H ×4 at 0.6120 0.5807 0.4002; neighbours 1 C at 1.10 Å
H ×4 at 0.4581 0.2098 0.7888; neighbours 1 C at 1.09 Å
C ×4 at 0.6216 0.2264 0.0602; neighbours 1 H at 1.09 Å, 2 O at 1.24–1.27 Å
C ×4 at 0.8067 0.0135 0.2884; neighbours 1 H at 1.10 Å, 2 O at 1.23–1.27 Å
C ×4 at 0.2724 0.4009 0.0324; neighbours 1 H at 1.09 Å, 2 O at 1.24–1.28 Å
C ×4 at 0.6560 0.9454 0.8619; neighbours 1 H at 1.10 Å, 1 O at 1.23 Å, 1 N at 1.34 Å
C ×4 at 0.0319 0.7112 0.4524; neighbours 1 H at 1.09 Å, 2 O at 1.24–1.28 Å
C ×4 at 0.9873 0.8246 0.1659; neighbours 1 H at 1.09 Å, 2 O at 1.24–1.27 Å
C ×4 at 0.5546 0.1685 0.8541; neighbours 3 H at 1.09 Å, 1 N at 1.45 Å
C ×4 at 0.3143 0.6312 0.7140; neighbours 3 H at 1.08 Å, 1 N at 1.45 Å
C ×4 at 0.2612 0.1404 0.3177; neighbours 1 H at 1.09 Å, 2 O at 1.24–1.28 Å
N ×4 at 0.6347 0.4237 0.3364; neighbours 3 C at 1.34–1.45 Å
O ×4 at 0.3893 0.0989 0.5407; neighbours 1 C at 1.24 Å, 1 Mg at 2.04 Å
O ×4 at 0.1495 0.0777 0.3018; neighbours 1 C at 1.28 Å, 2 Mg at 2.08 Å
O ×4 at 0.2967 0.8742 0.9014; neighbours 1 C at 1.24 Å, 1 Mg at 2.03 Å
O ×4 at 0.9427 0.2969 0.2483; neighbours 1 C at 1.27 Å, 2 Mg at 2.09 Å
O ×4 at 0.1777 0.0001 0.6383; neighbours 1 C at 1.23 Å, 1 Mg at 2.05 Å
O ×4 at 0.9758 0.2061 0.4993; neighbours 1 C at 1.24 Å, 1 Mg at 2.04 Å
O ×4 at 0.9092 0.0026 0.2794; neighbours 1 C at 1.27 Å, 2 Mg at 2.06–2.07 Å
O ×4 at 0.8412 0.9746 0.5249; neighbours 1 C at 1.28 Å, 2 Mg at 2.05–2.12 Å
O ×4 at 0.2819 0.3606 0.6537; neighbours 1 C at 1.23 Å
O ×4 at 0.0654 0.0626 0.8705; neighbours 1 C at 1.24 Å, 1 Mg at 2.02 Å
O ×4 at 0.3922 0.3811 0.8839; neighbours 1 C at 1.24 Å, 1 Mg at 2.04 Å
O ×4 at 0.6645 0.3484 0.0661; neighbours 1 C at 1.27 Å, 2 Mg at 2.07–2.10 Å
O ×4 at 0.9493 0.2414 0.1086; neighbours 1 C at 1.28 Å, 2 Mg at 2.07 Å
Volume 400.6 Å³ per formula unit, formation energy -4325 kJ/mol

MgSiO3
Space group Pnma (No. 62), 40 atoms in the conventional cell
Cell: a = 4.814 Å, b = 9.489 Å, c = 8.718 Å
Mg ×8 at 0.2015 0.1219 0.1642; neighbours 6 O at 1.89–2.33 Å
Si ×8 at 0.4109 0.1170 0.8588; neighbours 5 O at 1.69–1.80 Å, 1 Si at 2.52 Å
O ×4 at 0.0038 0.7500 0.7137; neighbours 4 Mg at 1.89–1.92 Å
O ×4 at 0.5000 0.5000 0.0000; neighbours 2 Si at 1.71 Å, 2 Mg at 2.33 Å
O ×8 at 0.3880 0.5340 0.2904; neighbours 2 Si at 1.75–1.80 Å, 2 Mg at 2.05–2.15 Å
O ×4 at 0.3577 0.7500 0.1550; neighbours 2 Si at 1.69 Å
O ×4 at 0.7189 0.2500 0.5456; neighbours 2 Si at 1.77 Å, 2 Mg at 2.20 Å
Volume 49.8 Å³ per formula unit, formation energy -1330 kJ/mol

Li3FeO4
Space group Cmmm (No. 65), 16 atoms in the conventional cell
Cell: a = 5.794 Å, b = 7.852 Å, c = 2.808 Å
Li ×4 at 0.2500 0.7500 0.0000; neighbours 6 O at 1.97–2.02 Å
Li ×2 at 0.0000 0.5000 0.5000; neighbours 6 O at 2.13 Å
Fe ×2 at 0.0000 0.0000 0.5000; neighbours 6 O at 1.79–1.91 Å
O ×4 at 0.7235 0.5000 0.0000; neighbours 2 Fe at 1.91 Å, 4 Li at 1.97–2.13 Å
O ×4 at 0.0000 0.7714 0.5000; neighbours 1 Fe at 1.79 Å, 5 Li at 2.02–2.13 Å
Volume 63.9 Å³ per formula unit, formation energy -1368 kJ/mol

ErAlGa
Space group P-6m2 (No. 187), 3 atoms in the conventional cell
Cell: a = 4.400 Å, c = 3.483 Å
Er ×1 at 0.3333 0.6667 0.0000; neighbours 6 Ga at 3.08 Å, 6 Al at 3.08 Å, 8 Er at 3.48–4.40 Å
Al ×1 at 0.6667 0.3333 0.5000; neighbours 3 Ga at 2.54 Å, 6 Er at 3.08 Å
Ga ×1 at 0.0000 0.0000 0.5000; neighbours 3 Al at 2.54 Å, 6 Er at 3.08 Å
Volume 58.4 Å³ per formula unit, formation energy -188 kJ/mol
Same arrangement of atoms: EuAgSi, LiSrSi

Er7Rh3
Space group P6_3mc (No. 186), 20 atoms in the conventional cell
Cell: a = 9.605 Å, c = 6.067 Å
Er ×6 at 0.7509 0.8755 0.9940; neighbours 4 Rh at 2.81–3.62 Å, 11 Er at 3.53–3.69 Å
Er ×6 at 0.5413 0.4587 0.7937; neighbours 4 Rh at 2.78–3.37 Å, 11 Er at 3.33–3.70 Å
Er ×2 at 0.6667 0.3333 0.2896; neighbours 3 Rh at 2.76 Å, 12 Er at 3.46–3.70 Å
Rh ×6 at 0.1896 0.8104 0.5632; neighbours 9 Er at 2.76–3.62 Å
Volume 242.4 Å³ per formula unit, formation energy -590 kJ/mol
Same arrangement of atoms: La7Pd3, Th7Os3, La7Rh3, La7Pt3

Ca2BiAsO6
Space group Cmc2_1 (No. 36), 40 atoms in the conventional cell
Cell: a = 8.840 Å, b = 11.914 Å, c = 5.524 Å
Ca ×8 at 0.6975 0.8926 0.2609; neighbours 7 O at 2.29–2.76 Å
Bi ×4 at 0.0000 0.9107 0.7532; neighbours 4 O at 2.18–2.22 Å
As ×4 at 0.0000 0.6816 0.3050; neighbours 4 O at 1.68–1.70 Å
O ×8 at 0.8489 0.9982 0.0123; neighbours 2 Bi at 2.18–2.22 Å, 2 Ca at 2.29–2.33 Å
O ×8 at 0.8433 0.7437 0.4162; neighbours 1 As at 1.69 Å, 2 Ca at 2.35–2.53 Å
O ×4 at 0.0000 0.3191 0.5013; neighbours 1 As at 1.68 Å, 2 Ca at 2.36 Å
O ×4 at 0.0000 0.4475 0.9357; neighbours 1 As at 1.70 Å, 4 Ca at 2.59–2.76 Å
Volume 145.4 Å³ per formula unit, formation energy -2288 kJ/mol